Relaxed crystal structures (calculated, ±6 kJ/mol per atom)

NdAu2Cd
Space group Fm-3m (No. 225), 16 atoms in the conventional cell
Cell: a = 6.982 Å
Nd ×4 at 0.0000 0.0000 0.0000; neighbours 8 Au at 3.02 Å, 6 Cd at 3.49 Å, 12 Nd at 4.94 Å
Cd ×4 at 0.5000 0.5000 0.5000; neighbours 8 Au at 3.02 Å, 6 Nd at 3.49 Å
Au ×8 at 0.2500 0.7500 0.2500; neighbours 4 Nd at 3.02 Å, 4 Cd at 3.02 Å
Volume 85.1 Å³ per formula unit, formation energy -242 kJ/mol
Same arrangement of atoms: AcPd2Sn, PaAu2Sn, PmAgAu2, EuAu2Zn

FeGa3
Space group P4_2/mnm (No. 136), 16 atoms in the conventional cell
Cell: a = 6.231 Å, c = 6.503 Å
Ga ×8 at 0.8447 0.1553 0.7627; neighbours 3 Fe at 2.38–2.48 Å, 5 Ga at 2.74–2.91 Å
Ga ×4 at 0.0000 0.5000 0.0000; neighbours 2 Fe at 2.35 Å, 8 Ga at 2.82–2.91 Å
Fe ×4 at 0.3434 0.6566 0.5000; neighbours 8 Ga at 2.35–2.48 Å, 1 Fe at 2.76 Å
Volume 63.1 Å³ per formula unit, formation energy -89 kJ/mol
Same arrangement of atoms: IrGa3, RuGa3, RhGa3

NpNiSn
Space group Pnma (No. 62), 12 atoms in the conventional cell
Cell: a = 7.241 Å, b = 4.501 Å, c = 7.443 Å
Np ×4 at 0.9793 0.2500 0.3090; neighbours 6 Ni at 2.90–3.36 Å, 6 Sn at 3.14–3.22 Å, 6 Np at 3.64–4.50 Å
Ni ×4 at 0.1944 0.2500 0.9171; neighbours 4 Sn at 2.59–2.73 Å, 6 Np at 2.90–3.36 Å
Sn ×4 at 0.3178 0.2500 0.5904; neighbours 4 Ni at 2.59–2.73 Å, 6 Np at 3.14–3.22 Å
Volume 60.7 Å³ per formula unit, formation energy -134 kJ/mol

LiMn2P2O8
Space group Pc (No. 7), 52 atoms in the conventional cell
Cell: a = 8.052 Å, b = 4.982 Å, c = 16.749 Å, β = 104.57 °
Li ×2 at 0.0020 0.3411 0.2455; neighbours 4 O at 1.87–1.91 Å
Li ×2 at 0.3756 0.9044 0.4964; neighbours 5 O at 1.88–2.38 Å
Mn ×2 at 0.6086 0.3458 0.1287; neighbours 4 O at 1.98–2.09 Å
Mn ×2 at 0.5521 0.1403 0.3645; neighbours 4 O at 1.83–1.99 Å
Mn ×2 at 0.0768 0.5882 0.0871; neighbours 5 O at 1.86–2.04 Å
Mn ×2 at 0.9902 0.8607 0.3749; neighbours 5 O at 2.01–2.51 Å
P ×2 at 0.8106 0.8214 0.1846; neighbours 4 O at 1.52–1.55 Å
P ×2 at 0.7451 0.6491 0.4587; neighbours 4 O at 1.51–1.57 Å
P ×2 at 0.2874 0.0896 0.1735; neighbours 4 O at 1.53–1.55 Å
P ×2 at 0.2172 0.3593 0.4247; neighbours 4 O at 1.52–1.56 Å
O ×2 at 0.9355 0.7018 0.2608; neighbours 1 P at 1.53 Å, 1 Li at 1.91 Å, 1 Mn at 2.01 Å
O ×2 at 0.8703 0.7289 0.1080; neighbours 1 P at 1.55 Å, 1 Mn at 1.92 Å
O ×2 at 0.8082 0.1272 0.1941; neighbours 1 P at 1.53 Å, 1 Li at 1.91 Å, 1 Mn at 2.02 Å
O ×2 at 0.9373 0.6635 0.5039; neighbours 1 P at 1.54 Å, 2 Mn at 2.00–2.51 Å
O ×2 at 0.6172 0.2712 0.0068; neighbours 1 P at 1.51 Å, 1 Mn at 2.09 Å, 1 Li at 2.10 Å
O ×2 at 0.7192 0.3640 0.4227; neighbours 1 P at 1.54 Å, 1 Mn at 1.83 Å
O ×2 at 0.6291 0.7144 0.1737; neighbours 1 P at 1.52 Å, 1 Mn at 1.98 Å
O ×2 at 0.7254 0.8478 0.3843; neighbours 1 P at 1.57 Å, 2 Mn at 1.99–2.18 Å
O ×2 at 0.4229 0.1106 0.2572; neighbours 1 P at 1.55 Å, 1 Mn at 1.84 Å
O ×2 at 0.3733 0.1746 0.1058; neighbours 1 P at 1.53 Å, 1 Li at 1.88 Å, 1 Mn at 2.02 Å
O ×2 at 0.2246 0.7984 0.1657; neighbours 1 P at 1.53 Å, 1 Mn at 1.86 Å
O ×2 at 0.3910 0.2248 0.4236; neighbours 1 P at 1.56 Å, 1 Mn at 1.87 Å, 1 Li at 2.03 Å
O ×2 at 0.1895 0.7342 0.0075; neighbours 1 P at 1.53 Å, 1 Mn at 1.93 Å, 1 Li at 2.38 Å
O ×2 at 0.2253 0.6628 0.4178; neighbours 1 P at 1.52 Å, 1 Li at 1.96 Å, 1 Mn at 2.09 Å
O ×2 at 0.1388 0.2826 0.1705; neighbours 1 P at 1.53 Å, 1 Li at 1.89 Å, 1 Mn at 2.04 Å
O ×2 at 0.0755 0.2377 0.3563; neighbours 1 P at 1.52 Å, 1 Li at 1.87 Å, 1 Mn at 2.05 Å
Volume 162.6 Å³ per formula unit, formation energy -3014 kJ/mol

Sr2GdReO6
Space group Fm-3m (No. 225), 40 atoms in the conventional cell
Cell: a = 8.302 Å
Sr ×8 at 0.2500 0.7500 0.7500; neighbours 12 O at 2.94 Å
Gd ×4 at 0.0000 0.0000 0.0000; neighbours 6 O at 2.21 Å
Re ×4 at 0.5000 0.5000 0.5000; neighbours 6 O at 1.94 Å
O ×24 at 0.0000 0.0000 0.2657; neighbours 1 Re at 1.94 Å, 1 Gd at 2.21 Å, 4 Sr at 2.94 Å
Volume 143.1 Å³ per formula unit, formation energy -2710 kJ/mol
Same arrangement of atoms: Ba2LaBiO6, Sr2MnWO6, K2CuTaCl6, K2NaCeF6

Pb9Al8O21
Space group Pa-3 (No. 205), 152 atoms in the conventional cell
Cell: a = 13.219 Å
Al ×24 at 0.7189 0.9549 0.6074; neighbours 4 O at 1.75–1.77 Å
Al ×8 at 0.5750 0.5750 0.5750; neighbours 4 O at 1.72–1.77 Å
Pb ×24 at 0.7649 0.4584 0.8763; neighbours 5 O at 2.26–2.96 Å
Pb ×4 at 0.0000 0.0000 0.0000; neighbours 8 O at 2.48–2.71 Å
Pb ×8 at 0.7255 0.7255 0.7255; neighbours 3 O at 2.25 Å
O ×24 at 0.5490 0.5525 0.7043; neighbours 2 Al at 1.76 Å, 1 Pb at 2.37 Å
O ×24 at 0.2100 0.1210 0.3083; neighbours 1 Al at 1.77 Å, 3 Pb at 2.25–2.75 Å
O ×4 at 0.5000 0.5000 0.5000; neighbours 2 Al at 1.72 Å
O ×24 at 0.8855 0.9940 0.1701; neighbours 2 Al at 1.75 Å, 2 Pb at 2.71–2.96 Å
O ×8 at 0.8916 0.8916 0.8916; neighbours 4 Pb at 2.26–2.48 Å
Volume 577.5 Å³ per formula unit, formation energy -8584 kJ/mol
Same arrangement of atoms: Pb9Ga8O21